## Crystal structures (computed, machine-learned potential, ±0.04 eV/atom)

### Rb2Mg2Mo3O12
Space group P2_13 (No. 198), 76 atoms in the conventional cell
Cell: a = 10.741 Å
Rb ×4 at 0.5477 0.5477 0.5477
Rb ×4 at 0.3212 0.3212 0.3212
Mg ×4 at 0.8379 0.8379 0.8379
Mg ×4 at 0.1127 0.1127 0.1127
Mo ×12 at 0.5275 0.7003 0.8791
O ×12 at 0.5162 0.5443 0.8276
O ×12 at 0.7748 0.9760 0.9545
O ×12 at 0.5517 0.2941 0.7301
O ×12 at 0.6832 0.7448 0.8967
Volume 309.8 Å³ per formula unit, formation energy -2.372 eV/atom
Same arrangement of atoms: Rb2Co2Mo3O12

### RbMgMoO3
Space group I4mm (No. 107), 12 atoms in the conventional cell
Cell: a = 4.049 Å, c = 10.381 Å
Rb ×2 at 0.5000 0.5000 0.1233
Mg ×2 at 0.0000 0.0000 0.3139
Mo ×2 at 0.0000 0.0000 0.9361
O ×2 at 0.0000 0.0000 0.1283
O ×4 at 0.0000 0.5000 0.3826
Volume 85.1 Å³ per formula unit, formation energy -1.851 eV/atom
Same arrangement of atoms: RbMgRuO3

### Rb2MgTh3Mo8O32
Space group C2/c (No. 15), 184 atoms in the conventional cell
Cell: a = 18.601 Å, b = 18.047 Å, c = 9.398 Å, β = 90.11 °
Rb ×8 at 0.1172 0.2609 0.5634
Th ×4 at 0.0000 0.1290 0.2500
Th ×8 at 0.7485 0.6206 0.8355
Mg ×4 at 0.0000 0.5879 0.2500
Mo ×8 at 0.6185 0.5237 0.5450
Mo ×8 at 0.0907 0.2598 0.9686
Mo ×8 at 0.7121 0.6782 0.2561
Mo ×8 at 0.8784 0.5324 0.5334
O ×8 at 0.7301 0.6540 0.0766
O ×8 at 0.0193 0.2173 0.0662
O ×8 at 0.8280 0.5896 0.6521
O ×8 at 0.1519 0.3012 0.0884
O ×8 at 0.6726 0.5881 0.6376
O ×8 at 0.9229 0.5889 0.4096
O ×8 at 0.6685 0.4744 0.4176
O ×8 at 0.2488 0.2669 0.3019
O ×8 at 0.0538 0.3246 0.8525
O ×8 at 0.1180 0.1776 0.2964
O ×8 at 0.9425 0.4865 0.6343
O ×8 at 0.0470 0.0716 0.4646
O ×8 at 0.5836 0.4595 0.6685
O ×8 at 0.8238 0.4651 0.4468
O ×8 at 0.1343 0.1930 0.8633
O ×8 at 0.7558 0.6162 0.3629
Volume 788.7 Å³ per formula unit, formation energy -2.536 eV/atom

### MgRh4Mo2O12
Space group Amm2 (No. 38), 38 atoms in the conventional cell
Cell: a = 9.544 Å, b = 6.410 Å, c = 6.757 Å
Mg ×2 at 0.0000 0.0000 0.7819
Mo ×2 at 0.5000 0.0000 0.0178
Mo ×2 at 0.0000 0.0000 0.4202
Rh ×4 at 0.6601 0.0000 0.5085
Rh ×4 at 0.1883 0.0000 0.0116
O ×4 at 0.8277 0.0000 0.3030
O ×4 at 0.8155 0.0000 0.7025
O ×8 at 0.3476 0.6937 0.5066
O ×2 at 0.5000 0.0000 0.7005
O ×4 at 0.0000 0.7085 0.5029
O ×2 at 0.5000 0.0000 0.3022
Volume 206.7 Å³ per formula unit, formation energy -1.231 eV/atom